Relaxed crystal structures (computed, ±0.03 eV per atom)

Li2V5O12
Space group Pna2_1 (No. 33), 76 atoms in the conventional cell
Cell: a = 8.931 Å, b = 9.006 Å, c = 12.461 Å
Li ×4 at 0.2730 0.9703 0.1875; neighbours 4 O at 1.92–2.00 Å
Li ×4 at 0.7743 0.0246 0.3118; neighbours 4 O at 1.91–2.02 Å
V ×4 at 0.2492 0.2159 0.0003; neighbours 4 O at 1.66–1.79 Å
V ×4 at 0.9631 0.0060 0.1221; neighbours 6 O at 1.76–2.01 Å
V ×4 at 0.9699 0.5002 0.3766; neighbours 6 O at 1.94–2.01 Å
V ×4 at 0.6042 0.8477 0.1416; neighbours 4 O at 1.66–1.75 Å
V ×4 at 0.1048 0.1482 0.3576; neighbours 4 O at 1.67–1.74 Å
O ×4 at 0.5577 0.9012 0.0187; neighbours 2 V at 1.66–2.00 Å
O ×4 at 0.3747 0.3332 0.0729; neighbours 2 V at 1.76–1.79 Å
O ×4 at 0.1611 0.1034 0.0901; neighbours 2 V at 1.70–2.01 Å, 1 Li at 1.98 Å
O ×4 at 0.0963 0.8453 0.1570; neighbours 2 V at 1.75–1.92 Å, 1 Li at 1.98 Å
O ×4 at 0.7818 0.9094 0.1729; neighbours 2 V at 1.73–1.94 Å, 1 Li at 2.02 Å
O ×4 at 0.9753 0.5757 0.2276; neighbours 2 V at 1.72–1.98 Å, 1 Li at 1.92 Å
O ×4 at 0.9742 0.0733 0.2696; neighbours 2 V at 1.74–1.94 Å, 1 Li at 1.91 Å
O ×4 at 0.7782 0.4171 0.3261; neighbours 2 V at 1.70–1.97 Å, 1 Li at 2.00 Å
O ×4 at 0.6065 0.1605 0.3417; neighbours 2 V at 1.73–1.94 Å, 1 Li at 1.97 Å
O ×4 at 0.6615 0.8916 0.4087; neighbours 2 V at 1.70–2.01 Å, 1 Li at 1.98 Å
O ×4 at 0.3720 0.8240 0.4359; neighbours 2 V at 1.66–1.95 Å
O ×4 at 0.5559 0.4055 0.4813; neighbours 2 V at 1.67–1.98 Å
Volume 250.6 Å³ per formula unit, formation energy -46.12 eV per formula unit

Ba3Co6Nd3O17
Space group P-1 (No. 2), 58 atoms in the conventional cell
Cell: a = 8.456 Å, b = 8.729 Å, c = 10.813 Å, α = 108.78 °, β = 106.58 °, γ = 101.77 °
Ba ×2 at 0.2523 0.7501 0.2501; neighbours 12 O at 2.73–3.04 Å
Ba ×2 at 0.5818 0.7489 0.5838; neighbours 12 O at 2.72–3.02 Å
Ba ×2 at 0.9165 0.7527 0.9167; neighbours 12 O at 2.77–2.95 Å
Nd ×2 at 0.9087 0.7276 0.4091; neighbours 10 O at 2.47–2.68 Å
Nd ×2 at 0.2541 0.7441 0.7551; neighbours 11 O at 2.52–2.78 Å
Nd ×2 at 0.5735 0.7375 0.0732; neighbours 11 O at 2.53–2.78 Å
Co ×2 at 0.6699 0.9977 0.4184; neighbours 5 O at 1.86–1.93 Å
Co ×2 at 0.9995 0.0005 0.7454; neighbours 5 O at 1.86–1.99 Å
Co ×2 at 0.3375 0.0001 0.0820; neighbours 6 O at 1.83–2.13 Å
Co ×2 at 0.8333 0.4997 0.5830; neighbours 6 O at 1.85–2.11 Å
Co ×2 at 0.1656 0.4993 0.9174; neighbours 6 O at 1.86–2.08 Å
Co ×2 at 0.5023 0.5012 0.2493; neighbours 6 O at 1.85–2.00 Å
O ×2 at 0.8682 0.9978 0.5621; neighbours 2 Co at 1.93–1.97 Å, 2 Nd at 2.56–2.60 Å, 2 Ba at 3.02 Å
O ×2 at 0.1847 0.0019 0.8911; neighbours 2 Co at 1.87–2.11 Å, 2 Nd at 2.54–2.57 Å, 2 Ba at 2.92–2.95 Å
O ×2 at 0.5479 0.9978 0.2458; neighbours 2 Co at 1.86–2.13 Å, 2 Nd at 2.52 Å, 2 Ba at 2.97–3.00 Å
O ×2 at 0.6778 0.4988 0.4053; neighbours 2 Co at 1.91–1.99 Å, 2 Nd at 2.47–2.56 Å, 2 Ba at 2.81–2.84 Å
O ×2 at 0.0140 0.5015 0.7440; neighbours 2 Co at 1.95 Å, 2 Nd at 2.49–2.56 Å, 2 Ba at 2.82–2.84 Å
O ×2 at 0.3495 0.4993 0.0800; neighbours 2 Co at 1.91–1.99 Å, 2 Nd at 2.53–2.55 Å, 2 Ba at 2.80–2.82 Å
O ×2 at 0.6127 0.7550 0.3226; neighbours 2 Co at 1.92–2.00 Å, 2 Nd at 2.50–2.57 Å, 2 Ba at 2.91–2.93 Å
O ×2 at 0.9473 0.7655 0.6570; neighbours 2 Co at 1.86–2.10 Å, 2 Nd at 2.51–2.58 Å, 2 Ba at 2.92 Å
O ×2 at 0.2668 0.7529 0.9946; neighbours 2 Co at 1.94–1.99 Å, 2 Nd at 2.53 Å, 2 Ba at 2.81–2.84 Å
O ×2 at 0.7761 0.2329 0.4800; neighbours 2 Co at 1.87–2.11 Å, 2 Nd at 2.49–2.56 Å, 2 Ba at 2.96 Å
O ×2 at 0.1038 0.2362 0.8128; neighbours 2 Co at 1.86–2.08 Å, 2 Nd at 2.49–2.58 Å, 2 Ba at 2.93–2.95 Å
O ×2 at 0.4342 0.2549 0.1618; neighbours 2 Co at 1.93–1.99 Å, 2 Nd at 2.53–2.55 Å, 2 Ba at 2.80–2.82 Å
O ×2 at 0.1788 0.0005 0.1674; neighbours 2 Co at 1.83–1.99 Å, 4 Ba at 2.72–2.79 Å
O ×1 at 0.5000 0.0000 0.5000; neighbours 2 Co at 1.89 Å, 4 Ba at 2.75–2.76 Å
O ×1 at 0.0000 0.5000 0.5000; neighbours 2 Co at 1.87 Å, 4 Nd at 2.64–2.78 Å
O ×2 at 0.3367 0.5055 0.8367; neighbours 2 Co at 1.85–1.89 Å, 4 Nd at 2.60–2.76 Å
O ×2 at 0.3328 0.5036 0.3366; neighbours 2 Co at 1.85–1.93 Å, 4 Ba at 2.73–2.79 Å
O ×1 at 0.0000 0.5000 0.0000; neighbours 2 Co at 1.86 Å, 4 Ba at 2.76–2.78 Å
O ×1 at 0.5000 0.0000 0.0000; neighbours 2 Co at 1.84 Å, 4 Nd at 2.73–2.78 Å
Volume 342.3 Å³ per formula unit, formation energy -66.01 eV per formula unit

Ba2BiRuO6
Space group P6_3/mmc (No. 194), 40 atoms in the conventional cell
Cell: a = 6.031 Å, c = 19.851 Å
Ba ×4 at 0.3333 0.6667 0.1410; neighbours 12 O at 2.85–3.30 Å
Ba ×2 at 0.3333 0.6667 0.7500; neighbours 12 O at 2.98–3.02 Å
Ba ×2 at 0.0000 0.0000 0.0000; neighbours 12 O at 3.02–3.11 Å
Bi ×4 at 0.3333 0.6667 0.9381; neighbours 6 O at 2.13–2.39 Å
Ru ×4 at 0.0000 0.0000 0.1870; neighbours 6 O at 1.89–2.05 Å, 1 Ru at 2.50 Å
O ×12 at 0.8491 0.6981 0.1348; neighbours 1 Ru at 1.89 Å, 1 Bi at 2.39 Å, 4 Ba at 2.98–3.11 Å
O ×6 at 0.6889 0.8444 0.2500; neighbours 2 Ru at 2.05 Å, 4 Ba at 2.85–3.02 Å
O ×6 at 0.0000 0.5000 0.5000; neighbours 2 Bi at 2.13 Å, 4 Ba at 3.02–3.30 Å
Volume 156.3 Å³ per formula unit, formation energy -19.58 eV per formula unit

CaTi2O4
Space group R3m (No. 160), 42 atoms in the conventional cell
Cell: a = 6.001 Å, c = 16.215 Å
Ca ×3 at 0.6667 0.3333 0.3397; neighbours 4 O at 2.16–2.21 Å
Ca ×3 at 0.0000 0.0000 0.3696; neighbours 6 O at 2.24–2.30 Å
Ti ×3 at 0.3333 0.6667 0.4226; neighbours 4 O at 1.85–1.88 Å
Ti ×9 at 0.8388 0.6776 0.5428; neighbours 6 O at 1.99–2.30 Å
O ×9 at 0.6675 0.8337 0.4627; neighbours 3 Ti at 1.85–2.14 Å, 1 Ca at 2.30 Å
O ×3 at 0.0000 0.0000 0.6398; neighbours 4 Ti at 1.88–2.30 Å
O ×3 at 0.6667 0.3333 0.4758; neighbours 3 Ti at 2.09 Å, 1 Ca at 2.21 Å
O ×9 at 0.5129 0.0258 0.6063; neighbours 2 Ti at 1.99 Å, 2 Ca at 2.16–2.24 Å
Volume 84.3 Å³ per formula unit, formation energy -21.48 eV per formula unit

Relaxed crystal structure (±0.03 eV/atom)

MgNi2O4
Space group I4_1/amd (No. 141), 28 atoms in the conventional cell
Cell: a = 5.591 Å, c = 8.819 Å
Mg ×4; neighbours 4 O at 1.95 Å
Ni ×8; neighbours 6 O at 1.88–2.10 Å
O ×16; neighbours 3 Ni at 1.88–2.10 Å, 1 Mg at 1.95 Å
Volume 68.9 Å³ per formula unit, formation energy -1.619 eV/atom
Same arrangement of atoms: CaV2O4, YV2S4, CaTi2S4, MgMn2O4